Crystal structures (computed, machine-learned potential, ±1.2 kcal/mol per atom)

### Bi2TeSe2
Space group R-3m (No. 166), 15 atoms in the conventional cell
Cell: a = 4.223 Å, c = 28.950 Å
Bi ×6 at 0.0000 0.0000 0.5940; neighbours 3 Se at 2.87 Å, 3 Te at 3.22 Å
Te ×3 at 0.3333 0.6667 0.6667; neighbours 6 Bi at 3.22 Å
Se ×6 at 0.6667 0.3333 0.5417; neighbours 3 Bi at 2.87 Å
Volume 149.0 Å³ per formula unit, formation energy −26 kcal/mol
Same arrangement of atoms: Sb2TeSe2

---

### Y2PdGe
Space group Pmm2 (No. 25), 4 atoms in the conventional cell
Cell: a = 3.594 Å, b = 4.748 Å, c = 5.047 Å
Y ×1 at 0.5000 0.0000 0.3483; neighbours 4 Pd at 3.01 Å, 4 Ge at 3.01–3.18 Å, 8 Y at 3.32–4.75 Å
Y ×1 at 0.5000 0.5000 0.8873; neighbours 4 Pd at 2.90–3.31 Å, 4 Ge at 2.99 Å, 8 Y at 3.32–4.75 Å
Ge ×1 at 0.0000 0.0000 0.8275; neighbours 8 Y at 2.99–3.18 Å, 2 Pd at 3.09 Å
Pd ×1 at 0.0000 0.5000 0.4370; neighbours 8 Y at 2.90–3.31 Å, 2 Ge at 3.09 Å
Volume 86.1 Å³ per formula unit, formation energy −78 kcal/mol